Relaxed crystal structures (computed, machine-learned potential, ±0.05 eV per atom)

YMnGe
Space group Pnma (No. 62), 12 atoms in the conventional cell
Cell: a = 7.043 Å, b = 4.097 Å, c = 8.175 Å
Y ×4 at 0.0278 0.2500 0.8252; neighbours 5 Ge at 2.97–2.99 Å, 6 Mn at 3.22–3.33 Å, 6 Y at 3.54–4.10 Å
Mn ×4 at 0.8615 0.7500 0.5566; neighbours 4 Ge at 2.61–2.77 Å, 2 Mn at 2.98 Å, 6 Y at 3.22–3.33 Å
Ge ×4 at 0.7719 0.2500 0.3753; neighbours 4 Mn at 2.61–2.77 Å, 5 Y at 2.97–2.99 Å
Volume 59.0 Å³ per formula unit, formation energy -2.05 eV per formula unit

YMn2Ge2
Space group I4/mmm (No. 139), 10 atoms in the conventional cell
Cell: a = 3.937 Å, c = 10.843 Å
Y ×2 at 0.5000 0.5000 0.5000; neighbours 8 Ge at 3.06 Å, 8 Mn at 3.35 Å, 4 Y at 3.94 Å
Mn ×4 at 0.5000 0.0000 0.7500; neighbours 4 Ge at 2.45 Å, 4 Mn at 2.78 Å, 4 Y at 3.35 Å
Ge ×4 at 0.0000 0.0000 0.6162; neighbours 4 Mn at 2.45 Å, 1 Ge at 2.52 Å, 4 Y at 3.06 Å
Volume 84.0 Å³ per formula unit, formation energy -2.98 eV per formula unit
Same arrangement of atoms: ErMn2Ge2, LaMn2Ge2, YbAl2Ga2, PrMn2Ge2

YMn6Ge6
Space group P6/mmm (No. 191), 13 atoms in the conventional cell
Cell: a = 5.182 Å, c = 8.129 Å
Y ×1 at 0.0000 0.0000 0.0000; neighbours 8 Ge at 2.81–2.99 Å, 12 Mn at 3.30 Å
Mn ×6 at 0.5000 0.0000 0.2510; neighbours 6 Ge at 2.52–2.70 Å, 4 Mn at 2.59 Å, 2 Y at 3.30 Å
Ge ×2 at 0.6667 0.3333 0.0000; neighbours 6 Mn at 2.53 Å, 3 Y at 2.99 Å
Ge ×2 at 0.0000 0.0000 0.6545; neighbours 1 Ge at 2.51 Å, 6 Mn at 2.70 Å, 1 Y at 2.81 Å
Ge ×2 at 0.6667 0.3333 0.5000; neighbours 6 Mn at 2.52 Å
Volume 189.1 Å³ per formula unit, formation energy -4.44 eV per formula unit
Same arrangement of atoms: DyCo6Ge6, TmCo6Ge6, HoCo6Ge6, DyCr6Ge6

YbMn6Ge6
Space group P6/mmm (No. 191), 13 atoms in the conventional cell
Cell: a = 5.171 Å, c = 8.111 Å
Yb ×1 at 0.0000 0.0000 0.0000; neighbours 8 Ge at 2.79–2.99 Å, 12 Mn at 3.29 Å
Mn ×6 at 0.5000 0.5000 0.7491; neighbours 6 Ge at 2.51–2.69 Å, 4 Mn at 2.59 Å, 2 Yb at 3.29 Å
Ge ×2 at 0.6667 0.3333 0.0000; neighbours 6 Mn at 2.52 Å, 3 Yb at 2.99 Å
Ge ×2 at 0.6667 0.3333 0.5000; neighbours 6 Mn at 2.51 Å
Ge ×2 at 0.0000 0.0000 0.6558; neighbours 1 Ge at 2.53 Å, 6 Mn at 2.69 Å, 1 Yb at 2.79 Å
Volume 187.8 Å³ per formula unit, formation energy -3.78 eV per formula unit
Same arrangement of atoms: TbCr6Ge6, TiCo6Ge6, MgNi6Si6, LiCo6Ge6

YbMn2Ge2
Space group I4/mmm (No. 139), 10 atoms in the conventional cell
Cell: a = 3.959 Å, c = 10.907 Å
Yb ×2 at 0.0000 0.0000 0.0000; neighbours 8 Ge at 3.07 Å, 8 Mn at 3.37 Å, 4 Yb at 3.96 Å
Mn ×4 at 0.0000 0.5000 0.2500; neighbours 4 Ge at 2.46 Å, 4 Mn at 2.80 Å, 4 Yb at 3.37 Å
Ge ×4 at 0.5000 0.5000 0.1163; neighbours 4 Mn at 2.46 Å, 1 Ge at 2.54 Å, 4 Yb at 3.07 Å
Volume 85.5 Å³ per formula unit, formation energy -2.28 eV per formula unit
Same arrangement of atoms: ScCu2Si2, TmFe2Ge2, BaCu2In2, DyFe2Ge2

ZrMn6Ge6
Space group P6/mmm (No. 191), 13 atoms in the conventional cell
Cell: a = 5.117 Å, c = 8.100 Å
Zr ×1 at 0.0000 0.0000 0.5000; neighbours 8 Ge at 2.75–2.95 Å, 12 Mn at 3.26 Å
Mn ×6 at 0.0000 0.5000 0.2503; neighbours 6 Ge at 2.50–2.66 Å, 4 Mn at 2.56 Å, 2 Zr at 3.26 Å
Ge ×2 at 0.0000 0.0000 0.1600; neighbours 1 Ge at 2.59 Å, 6 Mn at 2.66 Å, 1 Zr at 2.75 Å
Ge ×2 at 0.6667 0.3333 0.5000; neighbours 6 Mn at 2.50 Å, 3 Zr at 2.95 Å
Ge ×2 at 0.6667 0.3333 0.0000; neighbours 6 Mn at 2.51 Å
Volume 183.7 Å³ per formula unit, formation energy -4.28 eV per formula unit
Same arrangement of atoms: LuMn6Ge6, ScMn6Ge6

ZrMnGe2
Space group Pbam (No. 55), 48 atoms in the conventional cell
Cell: a = 9.271 Å, b = 10.159 Å, c = 8.023 Å
Zr ×8 at 0.3283 0.5474 0.2453; neighbours 8 Ge at 2.75–2.93 Å, 4 Mn at 3.05–3.15 Å, 5 Zr at 3.33–4.09 Å
Zr ×4 at 0.3340 0.8197 0.0000; neighbours 7 Ge at 2.76–2.91 Å, 6 Mn at 3.11–3.15 Å, 4 Zr at 3.39 Å
Mn ×8 at 0.0845 0.7484 0.2504; neighbours 6 Ge at 2.44–2.54 Å, 1 Mn at 2.64 Å, 5 Zr at 3.05–3.15 Å
Mn ×4 at 0.5000 0.0000 0.2474; neighbours 6 Ge at 2.53–2.55 Å, 2 Mn at 2.64 Å, 4 Zr at 3.08–3.11 Å
Ge ×8 at 0.3335 0.8181 0.3446; neighbours 1 Ge at 2.49 Å, 3 Mn at 2.53 Å, 3 Zr at 2.76–2.88 Å
Ge ×4 at 0.0398 0.8807 0.0000; neighbours 2 Mn at 2.45 Å, 1 Ge at 2.53 Å, 6 Zr at 2.79–2.87 Å
Ge ×4 at 0.0400 0.8796 0.5000; neighbours 2 Mn at 2.44 Å, 1 Ge at 2.56 Å, 4 Zr at 2.93 Å
Ge ×4 at 0.1295 0.6021 0.0000; neighbours 4 Mn at 2.53 Å, 5 Zr at 2.75–2.91 Å
Ge ×4 at 0.1265 0.5989 0.5000; neighbours 4 Mn at 2.54 Å, 2 Zr at 2.82 Å
Volume 63.0 Å³ per formula unit, formation energy -2.38 eV per formula unit

ZrMnGe
Space group Pnma (No. 62), 12 atoms in the conventional cell
Cell: a = 6.736 Å, b = 3.805 Å, c = 7.827 Å
Zr ×4 at 0.0354 0.7500 0.1756; neighbours 5 Ge at 2.76–2.82 Å, 6 Mn at 3.04–3.27 Å, 6 Zr at 3.38–3.80 Å
Mn ×4 at 0.3674 0.2500 0.0584; neighbours 4 Ge at 2.52–2.59 Å, 2 Mn at 2.77 Å, 6 Zr at 3.04–3.27 Å
Ge ×4 at 0.2425 0.2500 0.3705; neighbours 4 Mn at 2.52–2.59 Å, 5 Zr at 2.76–2.82 Å
Volume 50.2 Å³ per formula unit, formation energy -2.08 eV per formula unit